Relaxed crystal structures (computed, ±1.2 kcal/mol per atom)

TbSb
Space group Fm-3m (No. 225), 8 atoms in the conventional cell
Cell: a = 6.153 Å
Tb ×4 at 0.5000 0.0000 0.5000; neighbours 6 Sb at 3.08 Å, 12 Tb at 4.35 Å
Sb ×4 at 0.0000 0.0000 0.5000; neighbours 6 Tb at 3.08 Å
Volume 58.2 Å³ per formula unit, formation energy -63 kcal/mol

---

TbSb2
Space group I4/mmm (No. 139), 6 atoms in the conventional cell
Cell: a = 3.981 Å, c = 9.843 Å
Tb ×2 at 0.0000 0.0000 0.0000; neighbours 10 Sb at 3.19–3.41 Å, 4 Tb at 3.98 Å
Sb ×4 at 0.5000 0.5000 0.8469; neighbours 1 Sb at 3.01 Å, 5 Tb at 3.19–3.41 Å
Volume 78.0 Å³ per formula unit, formation energy -53 kcal/mol

---

Tb4Sb3
Space group I-43d (No. 220), 28 atoms in the conventional cell
Cell: a = 9.125 Å
Tb ×16 at 0.4270 0.9270 0.5730; neighbours 6 Sb at 3.06–3.26 Å, 11 Tb at 3.49–4.38 Å
Sb ×12 at 0.5000 0.2500 0.6250; neighbours 8 Tb at 3.06–3.26 Å
Volume 189.9 Å³ per formula unit, formation energy -199 kcal/mol